Relaxed crystal structures (computed, machine-learned potential, ±1.2 kcal/mol per atom)

Cs2InBiBr6
Space group Fm-3m (No. 225), 40 atoms in the conventional cell
Cell: a = 11.561 Å
Cs ×8 at 0.2500 0.2500 0.2500; neighbours 12 Br at 4.09 Å
In ×4 at 0.0000 0.0000 0.0000; neighbours 6 Br at 2.93 Å
Bi ×4 at 0.0000 0.5000 0.0000; neighbours 6 Br at 2.85 Å
Br ×24 at 0.2469 0.5000 0.0000; neighbours 1 Bi at 2.85 Å, 1 In at 2.93 Å, 4 Cs at 4.09 Å
Volume 386.3 Å³ per formula unit, formation energy -297 kcal/mol

CaNdCrO4
Space group Cmc2_1 (No. 36), 28 atoms in the conventional cell
Cell: a = 5.318 Å, b = 11.813 Å, c = 5.489 Å
Ca ×4 at 0.5000 0.8950 0.5148; neighbours 9 O at 2.25–3.14 Å
Nd ×4 at 0.5000 0.6113 0.4845; neighbours 9 O at 2.27–3.16 Å
Cr ×4 at 0.0000 0.7489 0.4988; neighbours 6 O at 1.92–2.07 Å
O ×8 at 0.7485 0.7683 0.2513; neighbours 2 Cr at 1.92 Å, 2 Nd at 2.44–2.61 Å, 2 Ca at 2.46–2.68 Å
O ×4 at 0.0000 0.5826 0.4440; neighbours 1 Cr at 1.99 Å, 3 Ca at 2.25–3.14 Å, 2 Nd at 2.69 Å
O ×4 at 0.0000 0.9220 0.5552; neighbours 1 Cr at 2.07 Å, 3 Nd at 2.27–3.16 Å, 2 Ca at 2.69 Å
Volume 86.2 Å³ per formula unit, formation energy -508 kcal/mol

CsRb2LuCl6
Space group Fm-3m (No. 225), 40 atoms in the conventional cell
Cell: a = 11.474 Å
Cs ×4 at 0.5000 0.0000 0.5000; neighbours 6 Cl at 3.18 Å
Rb ×8 at 0.7500 0.7500 0.2500; neighbours 12 Cl at 4.07 Å
Lu ×4 at 0.5000 0.5000 0.5000; neighbours 6 Cl at 2.56 Å
Cl ×24 at 0.7232 0.0000 0.0000; neighbours 1 Lu at 2.56 Å, 1 Cs at 3.18 Å, 4 Rb at 4.07 Å
Volume 377.7 Å³ per formula unit, formation energy -544 kcal/mol

ScH3NBr3
Space group P-1 (No. 2), 32 atoms in the conventional cell
Cell: a = 7.319 Å, b = 9.494 Å, c = 9.519 Å, α = 72.95 °, β = 77.85 °, γ = 79.93 °
Sc ×2 at 0.3999 0.8077 0.5528; neighbours 1 N at 2.25 Å, 5 Br at 2.54–2.70 Å
Sc ×2 at 0.0787 0.6953 0.9400; neighbours 1 N at 2.24 Å, 5 Br at 2.54–2.70 Å
H ×2 at 0.7110 0.7412 0.3456; neighbours 1 N at 1.02 Å
H ×2 at 0.6976 0.5946 0.4876; neighbours 1 N at 1.02 Å
H ×2 at 0.7931 0.7347 0.4942; neighbours 1 N at 1.02 Å
H ×2 at 0.5945 0.2374 0.9959; neighbours 1 N at 1.02 Å
H ×2 at 0.2420 0.7656 0.1489; neighbours 1 N at 1.02 Å
H ×2 at 0.7526 0.0930 0.9985; neighbours 1 N at 1.02 Å
Br ×2 at 0.0862 0.9232 0.7004; neighbours 2 Sc at 2.64–2.67 Å
Br ×2 at 0.4124 0.0486 0.3266; neighbours 2 Sc at 2.64–2.70 Å
Br ×2 at 0.4025 0.5819 0.7939; neighbours 2 Sc at 2.64–2.70 Å
Br ×2 at 0.1005 0.4587 0.1704; neighbours 2 Sc at 2.65–2.67 Å
Br ×2 at 0.7778 0.8181 0.0653; neighbours 1 Sc at 2.54 Å
Br ×2 at 0.7732 0.3162 0.5743; neighbours 1 Sc at 2.54 Å
N ×2 at 0.3157 0.2921 0.5405; neighbours 3 H at 1.02 Å, 1 Sc at 2.25 Å
N ×2 at 0.2658 0.7937 0.0351; neighbours 3 H at 1.02 Å, 1 Sc at 2.24 Å
Volume 153.4 Å³ per formula unit, formation energy -225 kcal/mol

Sr5Nb5O16
Space group Pmn2_1 (No. 31), 52 atoms in the conventional cell
Cell: a = 3.977 Å, b = 32.522 Å, c = 5.658 Å
Sr ×2 at 0.0000 0.4702 0.0519; neighbours 6 O at 2.48–2.61 Å
Sr ×2 at 0.0000 0.2487 0.0668; neighbours 12 O at 2.64–2.94 Å
Sr ×2 at 0.0000 0.3358 0.5719; neighbours 11 O at 2.63–2.97 Å
Sr ×2 at 0.0000 0.1598 0.5636; neighbours 12 O at 2.53–3.06 Å
Sr ×2 at 0.0000 0.0343 0.1303; neighbours 7 O at 2.45–2.90 Å
Nb ×2 at 0.0000 0.9276 0.0994; neighbours 6 O at 1.82–2.27 Å
Nb ×2 at 0.0000 0.8409 0.5708; neighbours 6 O at 1.85–2.13 Å
Nb ×2 at 0.0000 0.7513 0.0683; neighbours 6 O at 1.99–2.01 Å
Nb ×2 at 0.0000 0.5758 0.0607; neighbours 4 O at 1.85–2.07 Å
Nb ×2 at 0.0000 0.6618 0.5663; neighbours 6 O at 1.93–2.08 Å
O ×2 at 0.0000 0.9598 0.3618; neighbours 1 Nb at 1.82 Å, 3 Sr at 2.51–2.76 Å
O ×2 at 0.0000 0.8713 0.2741; neighbours 2 Nb at 1.95–2.08 Å, 2 Sr at 2.53 Å
O ×2 at 0.0000 0.9703 0.8815; neighbours 1 Nb at 1.86 Å, 3 Sr at 2.45–2.51 Å
O ×2 at 0.0000 0.8825 0.7937; neighbours 2 Nb at 1.85–2.27 Å, 2 Sr at 2.86 Å
O ×2 at 0.0000 0.7884 0.3470; neighbours 2 Nb at 1.99–2.13 Å, 4 Sr at 2.64–3.06 Å
O ×2 at 0.0000 0.7043 0.2989; neighbours 2 Nb at 2.01–2.05 Å, 4 Sr at 2.70–2.93 Å
O ×2 at 0.0000 0.7981 0.8383; neighbours 2 Nb at 2.00–2.05 Å, 4 Sr at 2.73–2.94 Å
O ×2 at 0.0000 0.6209 0.3192; neighbours 2 Nb at 1.93–2.07 Å, 2 Sr at 2.81 Å
O ×2 at 0.0000 0.7120 0.7936; neighbours 2 Nb at 2.01–2.08 Å, 4 Sr at 2.69–2.97 Å
O ×2 at 0.0000 0.5351 0.2910; neighbours 1 Nb at 1.86 Å, 3 Sr at 2.48–2.51 Å
O ×2 at 0.0000 0.6275 0.8547; neighbours 2 Nb at 1.98–2.04 Å, 2 Sr at 2.63 Å
O ×2 at 0.0000 0.5388 0.8127; neighbours 1 Nb at 1.85 Å, 3 Sr at 2.49–2.61 Å
O ×2 at 0.0000 0.3344 0.0704; neighbours 2 Nb at 1.99 Å, 3 Sr at 2.79–2.84 Å
O ×2 at 0.0000 0.1657 0.0584; neighbours 2 Nb at 2.00 Å, 3 Sr at 2.70–2.86 Å
O ×2 at 0.0000 0.2490 0.5670; neighbours 2 Nb at 1.99 Å, 4 Sr at 2.82–2.90 Å
O ×2 at 0.0000 0.0806 0.5682; neighbours 2 Nb at 2.01 Å, 2 Sr at 2.58–2.90 Å
Volume 365.9 Å³ per formula unit, formation energy -1854 kcal/mol

CeMo12N2O54
Space group P1 (No. 1), 69 atoms in the conventional cell
Cell: a = 10.499 Å, b = 10.501 Å, c = 10.505 Å, α = 77.59 °, β = 76.18 °, γ = 75.97 °
Ce: neighbours 12 O at 2.40–2.64 Å
Mo: neighbours 6 O at 1.68–2.38 Å
O: neighbours 0 to 3 Mo at 1.68–2.38 Å, 0 to 1 Ce at 2.40–2.64 Å, 0 to 1 O at 1.18 Å
Volume 1075.8 Å³ per formula unit, formation energy -1847 kcal/mol

RuH28N6S2O10
Space group P2_1/c (No. 14), 94 atoms in the conventional cell
Cell: a = 6.207 Å, b = 9.836 Å, c = 12.444 Å, β = 95.68 °
H ×4 at 0.1602 0.6258 0.3295; neighbours 1 N at 1.02 Å
H ×4 at 0.3209 0.4999 0.3702; neighbours 1 N at 1.02 Å
H ×4 at 0.0972 0.4712 0.2950; neighbours 1 N at 1.02 Å
H ×4 at 0.3862 0.3768 0.5265; neighbours 1 N at 1.02 Å
H ×4 at 0.2783 0.3635 0.6428; neighbours 1 N at 1.02 Å
H ×4 at 0.2016 0.2635 0.5426; neighbours 1 N at 1.01 Å
H ×4 at 0.8586 0.0400 0.4109; neighbours 1 O at 0.98 Å
H ×4 at 0.9725 0.8990 0.4265; neighbours 1 O at 0.97 Å
H ×4 at 0.6156 0.7590 0.6595; neighbours 1 O at 0.98 Å
H ×4 at 0.8643 0.7852 0.6889; neighbours 1 O at 0.98 Å
H ×4 at 0.4283 0.0934 0.6443; neighbours 1 N at 1.03 Å
H ×4 at 0.6461 0.9906 0.6570; neighbours 1 N at 1.04 Å
H ×4 at 0.6501 0.1324 0.5802; neighbours 1 N at 1.03 Å
H ×4 at 0.6668 0.1433 0.7145; neighbours 1 N at 1.03 Å
Ru ×2 at 0.0000 0.5000 0.5000; neighbours 4 N at 2.13 Å, 2 S at 2.29 Å
S ×4 at 0.1956 0.6760 0.5804; neighbours 3 O at 1.50–1.52 Å, 1 Ru at 2.29 Å
N ×4 at 0.1626 0.5288 0.3581; neighbours 3 H at 1.02 Å, 1 Ru at 2.14 Å
N ×4 at 0.2461 0.3607 0.5609; neighbours 3 H at 1.01 Å, 1 Ru at 2.13 Å
N ×4 at 0.5946 0.0907 0.6485; neighbours 4 H at 1.03 Å
O ×4 at 0.1290 0.7150 0.6898; neighbours 1 S at 1.51 Å
O ×4 at 0.4331 0.6428 0.5974; neighbours 1 S at 1.50 Å
O ×4 at 0.1751 0.8059 0.5135; neighbours 1 S at 1.52 Å
O ×4 at 0.8632 0.9484 0.3807; neighbours 2 H at 0.97 Å
O ×4 at 0.7206 0.8245 0.6934; neighbours 2 H at 0.98 Å
Volume 378.0 Å³ per formula unit, formation energy -855 kcal/mol

MgPr2IrO6
Space group P2_1/c (No. 14), 20 atoms in the conventional cell
Cell: a = 5.452 Å, b = 5.670 Å, c = 9.465 Å, β = 124.96 °
Pr ×4 at 0.2359 0.4401 0.2506; neighbours 9 O at 2.34–3.20 Å
Mg ×2 at 0.5000 0.5000 0.0000; neighbours 6 O at 2.02–2.07 Å
Ir ×2 at 0.0000 0.0000 0.0000; neighbours 6 O at 2.00–2.03 Å
O ×4 at 0.7475 0.2001 0.0489; neighbours 1 Ir at 2.03 Å, 1 Mg at 2.05 Å, 3 Pr at 2.36–2.71 Å
O ×4 at 0.3427 0.0274 0.2484; neighbours 1 Ir at 2.00 Å, 1 Mg at 2.02 Å, 3 Pr at 2.34–3.20 Å
O ×4 at 0.8553 0.7047 0.0490; neighbours 1 Ir at 2.02 Å, 1 Mg at 2.07 Å, 3 Pr at 2.38–2.71 Å
Volume 119.9 Å³ per formula unit, formation energy -648 kcal/mol